Crystal structures (computed, ±0.05 eV per atom)

Li2Cr3TeO8
Space group R-3m (No. 166), 42 atoms in the conventional cell
Cell: a = 5.861 Å, c = 15.024 Å
Li ×6 at 0.3333 0.6667 0.7971; neighbours 4 O at 2.00–2.02 Å
Cr ×9 at 0.5000 0.5000 0.0000; neighbours 6 O at 1.98–2.00 Å
Te ×3 at 0.6667 0.3333 0.8333; neighbours 6 O at 2.05 Å
O ×6 at 0.3333 0.6667 0.9318; neighbours 3 Cr at 1.98 Å, 1 Li at 2.02 Å
O ×18 at 0.5139 0.0278 0.7446; neighbours 1 Li at 2.00 Å, 2 Cr at 2.00 Å, 1 Te at 2.05 Å
Volume 149.0 Å³ per formula unit, formation energy -28.44 eV per formula unit
Same arrangement of atoms: Mg2SmV3S8, Mg2Lu3VS8, Mg2LaMo3S8, Li2Mn3FeO8

---

BaH2SiO4
Space group P2_1/c (No. 14), 32 atoms in the conventional cell
Cell: a = 7.078 Å, b = 7.617 Å, c = 8.972 Å, β = 126.37 °
Ba ×4 at 0.6320 0.7911 0.7126; neighbours 9 O at 2.63–3.17 Å
Si ×4 at 0.1565 0.7662 0.7413; neighbours 4 O at 1.59–1.70 Å
H ×4 at 0.1396 0.9862 0.9106; neighbours 1 O at 1.00 Å
H ×4 at 0.8606 0.4358 0.9732; neighbours 1 O at 0.96 Å
O ×4 at 0.8956 0.6971 0.5922; neighbours 1 Si at 1.60 Å, 2 Ba at 2.75 Å
O ×4 at 0.3691 0.8680 0.3314; neighbours 1 Si at 1.59 Å, 3 Ba at 2.63–2.90 Å
O ×4 at 0.1757 0.8584 0.9177; neighbours 1 H at 1.00 Å, 1 Si at 1.66 Å, 2 Ba at 2.93–3.17 Å
O ×4 at 0.2161 0.9407 0.6581; neighbours 1 H at 0.96 Å, 1 Si at 1.70 Å, 2 Ba at 2.85–2.91 Å
Volume 97.4 Å³ per formula unit, formation energy -20.10 eV per formula unit

---

TlBa2Cu2La2O9
Space group Imm2 (No. 44), 32 atoms in the conventional cell
Cell: a = 3.768 Å, b = 32.071 Å, c = 3.781 Å
Ba ×4 at 0.5000 0.9176 0.5019; neighbours 9 O at 2.66–2.90 Å
La ×4 at 0.5000 0.7957 0.5021; neighbours 9 O at 2.38–2.73 Å
Tl ×2 at 0.0000 0.0000 0.0698; neighbours 6 O at 2.09–3.09 Å
Cu ×4 at 0.5000 0.6479 0.5018; neighbours 5 O at 1.89–2.36 Å
O ×4 at 0.5000 0.5645 0.4895; neighbours 1 Tl at 2.09 Å, 4 Ba at 2.70–2.76 Å
O ×4 at 0.5000 0.7216 0.5014; neighbours 1 Cu at 2.36 Å, 5 La at 2.38–2.73 Å
O ×2 at 0.0000 0.5000 0.9227; neighbours 4 Tl at 2.31–3.09 Å, 2 Ba at 2.66 Å
O ×4 at 0.0000 0.6511 0.5025; neighbours 2 Cu at 1.89 Å, 2 La at 2.55 Å, 2 Ba at 2.90 Å
O ×4 at 0.5000 0.6510 0.0018; neighbours 2 Cu at 1.89 Å, 2 La at 2.55 Å, 2 Ba at 2.90 Å
Volume 228.4 Å³ per formula unit, formation energy -36.83 eV per formula unit